Crystal structures (computed, from a machine-learned potential, ±0.03 eV/atom)

SiO2
Space group Ia-3d (No. 230), 288 atoms in the conventional cell
Cell: a = 20.730 Å
Si ×96; neighbours 4 O at 1.59–1.64 Å
O ×96; neighbours 2 Si at 1.63 Å
O ×48; neighbours 2 Si at 1.63 Å
O ×48; neighbours 2 Si at 1.59 Å
Volume 92.8 Å³ per formula unit, formation energy -3.000 eV/atom

---

SiO2
Space group Cc (No. 9), 48 atoms in the conventional cell
Cell: a = 12.686 Å, b = 10.158 Å, c = 8.238 Å, β = 130.51 °
Si ×4; neighbours 4 O at 1.60 Å
Si ×4; neighbours 4 O at 1.60 Å
Si ×4; neighbours 4 O at 1.59–1.62 Å
Si ×4; neighbours 4 O at 1.60 Å
O ×4; neighbours 2 Si at 1.60 Å
O ×4; neighbours 2 Si at 1.61 Å
O ×4; neighbours 2 Si at 1.59 Å
O ×4; neighbours 2 Si at 1.61 Å
O ×4; neighbours 2 Si at 1.60 Å
O ×4; neighbours 2 Si at 1.60 Å
O ×4; neighbours 2 Si at 1.61 Å
O ×4; neighbours 2 Si at 1.60 Å
Volume 50.4 Å³ per formula unit, formation energy -3.160 eV/atom

* * *

Crystal structure (±3 kJ/mol per atom)

### SiO2
Space group Im-3m (No. 229), 144 atoms in the conventional cell
Cell: a = 18.292 Å
Si ×48 at 0.1965 0.5000 0.9242; neighbours 4 O at 1.59–1.64 Å
O ×24 at 0.3529 0.0000 0.6471; neighbours 2 Si at 1.59 Å
O ×24 at 0.0000 0.5000 0.8510; neighbours 2 Si at 1.64 Å
O ×48 at 0.9286 0.5714 0.7500; neighbours 2 Si at 1.63 Å
Volume 127.5 Å³ per formula unit, formation energy -868 kJ/mol